Relaxed crystal structures (calculated, machine-learned potential, ±1.2 kcal/mol per atom)

### Na9Ca2Nb4Si6P3O36
Space group P1 (No. 1), 360 atoms in the conventional cell
Cell: a = 9.009 Å, b = 22.113 Å, c = 23.695 Å, α = 89.96 °, β = 79.25 °, γ = 89.73 °
Na: neighbours 5 to 9 O at 2.20–3.05 Å
Ca: neighbours 6 to 7 O at 2.07–3.13 Å
Nb: neighbours 6 O at 1.84–2.17 Å
Si: neighbours 4 O at 1.55–1.71 Å
P: neighbours 4 O at 1.47–1.59 Å
O: neighbours 0 to 1 P at 1.47–1.59 Å, 0 to 1 Ca at 2.07–3.13 Å, 0 to 4 Na at 2.20–3.05 Å, 0 to 1 Si at 1.55–1.71 Å, 0 to 1 Nb at 1.84–2.17 Å
Volume 772.9 Å³ per formula unit, formation energy -3903 kcal/mol

### PrNiSb2
Space group P4/nmm (No. 129), 8 atoms in the conventional cell, origin choice 2
Cell: a = 4.340 Å, c = 9.709 Å
Pr ×2 at 0.7500 0.7500 0.7426
Ni ×2 at 0.2500 0.7500 0.5000
Sb ×2 at 0.2500 0.7500 0.0000
Sb ×2 at 0.7500 0.7500 0.3637
Volume 91.4 Å³ per formula unit, formation energy -82 kcal/mol

### Li9Co5Mn2O16
Space group P1 (No. 1), 32 atoms in the conventional cell
Cell: a = 6.326 Å, b = 6.348 Å, c = 7.422 Å, α = 75.64 °, β = 65.59 °, γ = 71.71 °
Li ×1 at 0.0694 0.4471 0.8097
Li ×1 at 0.6778 0.8016 0.9387
Li ×1 at 0.3221 0.2033 0.0484
Li ×1 at 0.9544 0.5610 0.1774
Li ×1 at 0.1946 0.3187 0.4339
Li ×1 at 0.7909 0.6816 0.5822
Li ×1 at 0.4366 0.0565 0.6927
Li ×1 at 0.5531 0.9320 0.3165
Li ×1 at 0.3812 0.6190 0.8728
Mn ×1 at 0.0069 0.9947 0.9946
Mn ×1 at 0.8729 0.1261 0.3780
Co ×1 at 0.7470 0.2523 0.7517
Co ×1 at 0.1271 0.8725 0.6262
Co ×1 at 0.4987 0.5018 0.5018
Co ×1 at 0.2497 0.7484 0.2491
Co ×1 at 0.6233 0.3782 0.1232
O ×1 at 0.0802 0.1398 0.7295
O ×1 at 0.7215 0.5075 0.8526
O ×1 at 0.3189 0.9086 0.9840
O ×1 at 0.9552 0.2671 0.1060
O ×1 at 0.1977 0.0201 0.3555
O ×1 at 0.8303 0.3903 0.4768
O ×1 at 0.4538 0.7737 0.5885
O ×1 at 0.5740 0.6426 0.2269
O ×1 at 0.0270 0.7435 0.9016
O ×1 at 0.6728 0.1094 0.0222
O ×1 at 0.2950 0.4775 0.1620
O ×1 at 0.9178 0.8599 0.2717
O ×1 at 0.1745 0.6099 0.5216
O ×1 at 0.7961 0.9811 0.6437
O ×1 at 0.4284 0.3449 0.7637
O ×1 at 0.5509 0.2291 0.3969
Volume 255.3 Å³ per formula unit, formation energy -1402 kcal/mol

### BiP2O7
Space group Pc (No. 7), 40 atoms in the conventional cell
Cell: a = 7.077 Å, b = 8.554 Å, c = 9.612 Å, β = 107.90 °
Bi ×2 at 0.2937 0.5206 0.0004
Bi ×2 at 0.7329 0.0084 0.5132
P ×2 at 0.0695 0.3053 0.7098
P ×2 at 0.4416 0.1654 0.6993
P ×2 at 0.5519 0.6599 0.8028
P ×2 at 0.9281 0.7582 0.7845
O ×2 at 0.1357 0.3412 0.8763
O ×2 at 0.1362 0.6873 0.8585
O ×2 at 0.1060 0.4527 0.6285
O ×2 at 0.2087 0.1699 0.6823
O ×2 at 0.4405 0.6554 0.6366
O ×2 at 0.5230 0.8146 0.8636
O ×2 at 0.4921 0.5185 0.8796
O ×2 at 0.4756 0.0309 0.6110
O ×2 at 0.4822 0.3254 0.6373
O ×2 at 0.5516 0.1630 0.8598
O ×2 at 0.7795 0.6310 0.8217
O ×2 at 0.9043 0.9118 0.8542
O ×2 at 0.8647 0.2458 0.6583
O ×2 at 0.8842 0.7669 0.6229
Volume 138.4 Å³ per formula unit, formation energy -456 kcal/mol

### TiAl3
Space group I4/mmm (No. 139), 8 atoms in the conventional cell
Cell: a = 3.832 Å, c = 8.575 Å
Ti ×2 at 0.5000 0.5000 0.5000
Al ×2 at 0.5000 0.5000 0.0000
Al ×4 at 0.0000 0.5000 0.2500
Volume 63.0 Å³ per formula unit, formation energy -37 kcal/mol

### Y6PtI10
Space group P-1 (No. 2), 17 atoms in the conventional cell
Cell: a = 7.559 Å, b = 9.505 Å, c = 9.523 Å, α = 107.64 °, β = 97.11 °, γ = 105.21 °
Y ×2 at 0.8847 0.9607 0.2464
Y ×2 at 0.3571 0.1301 0.1695
Y ×2 at 0.9735 0.2924 0.0891
Pt ×1 at 0.0000 0.0000 0.0000
I ×2 at 0.3671 0.4649 0.2783
I ×2 at 0.9108 0.6257 0.1853
I ×2 at 0.4508 0.8116 0.0943
I ×2 at 0.2704 0.0897 0.4685
I ×2 at 0.7876 0.2681 0.3590
Volume 613.6 Å³ per formula unit, formation energy -585 kcal/mol

### KCu3Te2
Space group C2/m (No. 12), 24 atoms in the conventional cell
Cell: a = 16.287 Å, b = 4.240 Å, c = 8.597 Å, β = 111.71 °
K ×4 at 0.6339 0.5000 0.5466
Cu ×4 at 0.5838 0.0000 0.1028
Cu ×4 at 0.6954 0.0000 0.9698
Cu ×4 at 0.9296 0.0000 0.0840
Te ×4 at 0.7980 0.0000 0.8023
Te ×4 at 0.5216 0.0000 0.7380
Volume 137.9 Å³ per formula unit, formation energy -66 kcal/mol

### Li3SbS3
Space group Pna2_1 (No. 33), 28 atoms in the conventional cell
Cell: a = 7.869 Å, b = 6.742 Å, c = 10.028 Å
Li ×4 at 0.0572 0.0410 0.7251
Li ×4 at 0.9118 0.6531 0.6819
Li ×4 at 0.7596 0.6256 0.3848
Sb ×4 at 0.7332 0.1048 0.5003
S ×4 at 0.8382 0.3039 0.6836
S ×4 at 0.9646 0.8631 0.4917
S ×4 at 0.8202 0.2971 0.3069
Volume 133.0 Å³ per formula unit, formation energy -180 kcal/mol